# Crystal structures of Li9Cr19O48 (computed, machine-learned potential, ±50 kJ/mol)

A) P1, 834.3 Å³ per formula unit, energy above the lowest 0.0 kJ/mol
   Li: 6 O at 1.94–2.48 Å
   Cr: 4 to 6 O at 1.59–2.01 Å
   O: 1 to 3 Cr at 1.59–2.01 Å, 0 to 2 Li at 1.94–2.48 Å

B) P1, 834.1 Å³ per formula unit, energy above the lowest 118.4 kJ/mol
   Li: 6 O at 1.92–2.28 Å
   Cr: 4 to 6 O at 1.60–2.03 Å
   O: 1 to 3 Cr at 1.60–2.03 Å, 0 to 2 Li at 1.92–2.28 Å


# Crystal structures of Li9Cr4B8O24 (±7 meV/atom)

a) P1, 433.7 Å³ per formula unit, relative energy 9 meV/atom; a = 5.852 Å, b = 8.783 Å, c = 9.294 Å, α = 65.3 °, β = 89.0 °, γ = 89.1 °
   Li: 4 O at 1.82–2.16 Å
   Cr: 6 O at 1.77–2.04 Å
   B: 3 O at 1.33–1.42 Å
   O: 1 B at 1.33–1.42 Å, 0 to 3 Li at 1.82–2.16 Å, 1 Cr at 1.77–2.04 Å

b) P1, 436.4 Å³ per formula unit, relative energy 0 meV/atom; a = 5.853 Å, b = 8.747 Å, c = 9.302 Å, α = 113.6 °, β = 90.1 °, γ = 90.2 °
   Li: 4 O at 1.82–2.25 Å
   Cr: 6 O at 1.75–2.04 Å
   B: 3 O at 1.32–1.43 Å
   O: 1 B at 1.32–1.43 Å, 0 to 3 Li at 1.82–2.25 Å, 1 Cr at 1.75–2.04 Å


# Crystal structures of Li9Cr7V12O48 (±50 kJ/mol)

1) P1, 835.5 Å³ per formula unit, energy above the lowest 0.0 kJ/mol; a = 4.942 Å, b = 10.060 Å, c = 16.807 Å, α = 89.8 °, β = 89.0 °, γ = 89.8 °
   Li: 5 to 6 O at 1.92–2.40 Å
   V: 4 to 5 O at 1.60–2.72 Å
   Cr: 6 O at 1.72–2.05 Å
   O: 1 to 2 V at 1.60–2.72 Å, 0 to 2 Cr at 1.72–2.05 Å, 0 to 2 Li at 1.92–2.40 Å

2) P1, 831.8 Å³ per formula unit, energy above the lowest 44.0 kJ/mol; a = 4.947 Å, b = 10.004 Å, c = 16.809 Å, α = 89.9 °, β = 89.4 °, γ = 89.5 °
   Li: 5 to 6 O at 1.96–2.41 Å
   V: 4 to 5 O at 1.61–2.71 Å
   Cr: 6 O at 1.76–2.04 Å
   O: 1 to 2 V at 1.61–2.71 Å, 0 to 2 Cr at 1.76–2.04 Å, 0 to 2 Li at 1.96–2.41 Å